Crystal structures (calculated, machine-learned potential, ±1.5 kcal/mol per atom)

Li2FeP2O8
Space group P2_1 (No. 4), 52 atoms in the conventional cell
Cell: a = 4.830 Å, b = 17.560 Å, c = 6.349 Å, β = 94.23 °
Li ×2 at 0.9987 0.3837 0.7623; neighbours 5 O at 1.91–2.15 Å
Li ×2 at 0.4636 0.9353 0.4698; neighbours 5 O at 1.99–2.42 Å
Li ×2 at 0.5168 0.1098 0.2323; neighbours 5 O at 2.01–2.30 Å
Li ×2 at 0.0501 0.2067 0.4562; neighbours 4 O at 1.94–2.08 Å
Fe ×2 at 0.5438 0.1263 0.7256; neighbours 6 O at 1.92–2.07 Å
Fe ×2 at 0.9646 0.8711 0.7748; neighbours 6 O at 1.91–2.11 Å
P ×2 at 0.0208 0.0321 0.4967; neighbours 4 O at 1.51–1.57 Å
P ×2 at 0.5718 0.2858 0.4631; neighbours 4 O at 1.50–1.57 Å
P ×2 at 0.0630 0.2194 0.9469; neighbours 4 O at 1.51–1.59 Å
P ×2 at 0.5274 0.4692 0.0242; neighbours 4 O at 1.53–1.58 Å
O ×2 at 0.3148 0.0662 0.4922; neighbours 1 P at 1.54 Å, 1 Fe at 2.07 Å, 2 Li at 2.12–2.42 Å
O ×2 at 0.1079 0.3039 0.9768; neighbours 1 P at 1.51 Å, 1 Li at 2.00 Å, 1 Fe at 2.02 Å
O ×2 at 0.3677 0.4525 0.8029; neighbours 1 P at 1.58 Å, 2 Li at 1.99–2.15 Å
O ×2 at 0.7671 0.1888 0.9419; neighbours 1 P at 1.52 Å, 1 Fe at 2.01 Å
O ×2 at 0.7251 0.3074 0.2693; neighbours 1 P at 1.53 Å, 1 Fe at 1.91 Å
O ×2 at 0.8155 0.4342 0.0131; neighbours 1 P at 1.53 Å, 1 Fe at 1.99 Å, 1 Li at 2.08 Å
O ×2 at 0.8205 0.6802 0.8397; neighbours 1 P at 1.59 Å, 2 Li at 2.07 Å
O ×2 at 0.3274 0.8318 0.3484; neighbours 1 P at 1.50 Å, 2 Li at 1.91–2.06 Å
O ×2 at 0.7878 0.6918 0.2412; neighbours 1 P at 1.52 Å, 1 Fe at 2.00 Å, 1 Li at 2.04 Å
O ×2 at 0.1278 0.5499 0.7256; neighbours 1 P at 1.57 Å, 1 Li at 2.01 Å
O ×2 at 0.9522 0.4454 0.4747; neighbours 1 P at 1.54 Å, 2 Li at 2.07–2.12 Å, 1 Fe at 2.11 Å
O ×2 at 0.8658 0.0682 0.6680; neighbours 1 P at 1.51 Å, 1 Fe at 1.92 Å
O ×2 at 0.6298 0.1985 0.4900; neighbours 1 P at 1.57 Å, 1 Fe at 2.03 Å, 2 Li at 2.06–2.30 Å
O ×2 at 0.3770 0.4338 0.2039; neighbours 1 P at 1.53 Å, 1 Fe at 2.00 Å, 1 Li at 2.16 Å
O ×2 at 0.4502 0.0556 0.9520; neighbours 1 P at 1.53 Å, 1 Fe at 1.98 Å, 1 Li at 2.02 Å
O ×2 at 0.7435 0.7995 0.5824; neighbours 1 P at 1.55 Å, 1 Li at 1.94 Å, 1 Fe at 2.01 Å
Volume 134.3 Å³ per formula unit, formation energy −664 kcal/mol

---

Na3MgZrP3O12
Space group Cc (No. 9), 80 atoms in the conventional cell
Cell: a = 15.405 Å, b = 8.873 Å, c = 8.900 Å, β = 124.52 °
Na ×4 at 0.2561 0.7189 0.9792; neighbours 6 O at 2.29–2.84 Å
Na ×4 at 0.0020 0.6083 0.7483; neighbours 8 O at 2.38–2.81 Å
Na ×4 at 0.1716 0.9416 0.2252; neighbours 7 O at 2.28–2.94 Å
Mg ×4 at 0.0998 0.7469 0.5586; neighbours 6 O at 1.98–2.17 Å
Zr ×4 at 0.3971 0.2563 0.9473; neighbours 6 O at 2.00–2.13 Å
P ×4 at 0.0064 0.9517 0.7702; neighbours 4 O at 1.50–1.55 Å
P ×4 at 0.3543 0.8916 0.7693; neighbours 4 O at 1.51–1.57 Å
P ×4 at 0.1411 0.3942 0.7409; neighbours 4 O at 1.50–1.56 Å
O ×4 at 0.1505 0.5631 0.7354; neighbours 1 P at 1.51 Å, 1 Mg at 2.09 Å, 2 Na at 2.29–2.39 Å
O ×4 at 0.3464 0.0677 0.7678; neighbours 1 P at 1.57 Å, 1 Zr at 2.13 Å, 3 Na at 2.50–2.84 Å
O ×4 at 0.4499 0.5594 0.6031; neighbours 1 P at 1.55 Å, 1 Zr at 2.00 Å, 1 Na at 2.94 Å
O ×4 at 0.0632 0.0438 0.9420; neighbours 1 P at 1.50 Å, 1 Mg at 2.04 Å, 1 Na at 2.28 Å
O ×4 at 0.2539 0.8285 0.7364; neighbours 1 P at 1.51 Å, 1 Mg at 2.10 Å, 2 Na at 2.35–2.37 Å
O ×4 at 0.2391 0.3136 0.7690; neighbours 1 P at 1.56 Å, 1 Zr at 2.08 Å, 2 Na at 2.43–2.75 Å
O ×4 at 0.3651 0.8593 0.6081; neighbours 1 P at 1.56 Å, 1 Zr at 2.04 Å, 1 Na at 2.81 Å
O ×4 at 0.1237 0.3493 0.8845; neighbours 1 P at 1.50 Å, 1 Mg at 1.98 Å, 1 Na at 2.77 Å
O ×4 at 0.4507 0.8379 0.9466; neighbours 1 P at 1.51 Å, 1 Mg at 2.06 Å, 1 Na at 2.38 Å
O ×4 at 0.0473 0.3326 0.5534; neighbours 1 P at 1.56 Å, 1 Zr at 2.09 Å, 2 Na at 2.45–2.93 Å
O ×4 at 0.0835 0.8507 0.7620; neighbours 1 P at 1.52 Å, 1 Mg at 2.17 Å, 3 Na at 2.42–2.52 Å
O ×4 at 0.4182 0.3520 0.7527; neighbours 1 P at 1.55 Å, 1 Zr at 2.11 Å, 2 Na at 2.38–2.53 Å
Volume 250.6 Å³ per formula unit, formation energy −1320 kcal/mol

---

Li4Co2MnO7
Space group C2/m (No. 12), 56 atoms in the conventional cell
Cell: a = 12.238 Å, b = 2.830 Å, c = 14.003 Å, β = 109.82 °
Li ×4 at 0.8077 0.0000 0.9449; neighbours 6 O at 1.97–2.41 Å
Li ×4 at 0.1297 0.5000 0.1954; neighbours 6 O at 1.85–2.39 Å
Li ×2 at 0.0000 0.5000 0.5000; neighbours 6 O at 2.06–2.10 Å
Li ×4 at 0.0761 0.0000 0.3512; neighbours 6 O at 1.96–2.17 Å
Li ×2 at 0.0000 0.5000 0.0000; neighbours 6 O at 2.05–2.08 Å
Mn ×4 at 0.6424 0.0000 0.7132; neighbours 6 O at 1.87–1.96 Å
Co ×4 at 0.7128 0.5000 0.5688; neighbours 6 O at 1.90–1.94 Å
Co ×4 at 0.0707 0.0000 0.8583; neighbours 6 O at 1.85–2.02 Å
O ×4 at 0.7040 0.5000 0.8040; neighbours 2 Mn at 1.88 Å, 1 Co at 2.02 Å, 3 Li at 2.03–2.41 Å
O ×4 at 0.0643 0.0000 0.1105; neighbours 1 Co at 1.85 Å, 5 Li at 1.85–2.05 Å
O ×4 at 0.4210 0.5000 0.3869; neighbours 1 Co at 1.94 Å, 2 Mn at 1.96 Å, 3 Li at 2.10–2.12 Å
O ×4 at 0.1390 0.5000 0.9466; neighbours 2 Co at 1.88 Å, 4 Li at 2.02–2.08 Å
O ×4 at 0.9894 0.5000 0.2481; neighbours 1 Mn at 1.87 Å, 2 Co at 2.00 Å, 3 Li at 2.04–2.09 Å
O ×4 at 0.8452 0.5000 0.5273; neighbours 3 Co at 1.90–1.92 Å, 3 Li at 2.06–2.17 Å
O ×4 at 0.7706 0.0000 0.6641; neighbours 2 Co at 1.91 Å, 1 Mn at 1.91 Å, 3 Li at 1.96–2.39 Å
Volume 114.1 Å³ per formula unit, formation energy −601 kcal/mol

---

SbBr3
Space group Pnma (No. 62), 16 atoms in the conventional cell
Cell: a = 12.370 Å, b = 9.861 Å, c = 4.301 Å
Sb ×4 at 0.2712 0.2500 0.2288; neighbours 3 Br at 2.52 Å
Br ×8 at 0.3657 0.0674 0.5413; neighbours 1 Sb at 2.53 Å
Br ×4 at 0.5970 0.2500 0.9675; neighbours 1 Sb at 2.52 Å
Volume 131.2 Å³ per formula unit, formation energy −59 kcal/mol

---

UAu2Al2
Space group P4/nmm (No. 129), 10 atoms in the conventional cell, origin choice 2
Cell: a = 4.295 Å, c = 10.414 Å
U ×2 at 0.7500 0.7500 0.2484; neighbours 8 Al at 3.26–3.39 Å, 9 Au at 3.29–3.99 Å, 4 U at 4.30 Å
Al ×2 at 0.7500 0.2500 0.5000; neighbours 4 Au at 2.55 Å, 4 U at 3.39 Å
Al ×2 at 0.7500 0.7500 0.8666; neighbours 5 Au at 2.45–2.56 Å, 4 U at 3.26 Å
Au ×2 at 0.7500 0.2500 0.0000; neighbours 4 Al at 2.56 Å, 4 Au at 3.04 Å, 4 U at 3.36 Å
Au ×2 at 0.7500 0.7500 0.6312; neighbours 5 Al at 2.45–2.55 Å, 5 U at 3.29–3.99 Å
Volume 96.1 Å³ per formula unit, formation energy −55 kcal/mol

---

MgCu3Mn4O12
Space group Cm (No. 8), 40 atoms in the conventional cell
Cell: a = 10.088 Å, b = 7.143 Å, c = 7.149 Å, β = 134.87 °
Mg ×2 at 0.4644 0.5000 0.9223; neighbours 6 O at 2.21–2.40 Å
Mn ×4 at 0.2446 0.2496 0.9811; neighbours 6 O at 1.89 Å
Mn ×4 at 0.2406 0.2466 0.4740; neighbours 6 O at 1.87–1.91 Å
Cu ×2 at 0.4934 0.5000 0.4818; neighbours 4 O at 1.92 Å
Cu ×2 at 0.4935 0.0000 0.9793; neighbours 4 O at 1.92 Å
Cu ×2 at 0.9956 0.5000 0.4813; neighbours 4 O at 1.92–1.93 Å
O ×2 at 0.3001 0.0000 0.4701; neighbours 2 Mn at 1.87 Å, 1 Cu at 1.92 Å
O ×2 at 0.6980 0.0000 0.8617; neighbours 2 Mn at 1.89 Å, 1 Cu at 1.93 Å, 1 Mg at 2.40 Å
O ×2 at 0.7951 0.5000 0.1011; neighbours 2 Mn at 1.89 Å, 1 Cu at 1.93 Å
O ×4 at 0.3153 0.2031 0.8015; neighbours 2 Mn at 1.89–1.91 Å, 1 Cu at 1.93 Å, 1 Mg at 2.38 Å
O ×4 at 0.4941 0.3218 0.6845; neighbours 2 Mn at 1.89–1.91 Å, 1 Cu at 1.93 Å, 1 Mg at 2.31 Å
O ×4 at 0.9941 0.1816 0.2842; neighbours 2 Mn at 1.87–1.89 Å, 1 Cu at 1.92 Å
O ×4 at 0.1746 0.6992 0.1611; neighbours 2 Mn at 1.87–1.89 Å, 1 Cu at 1.92 Å
O ×2 at 0.1966 0.5000 0.5025; neighbours 2 Mn at 1.91 Å, 1 Cu at 1.92 Å, 1 Mg at 2.21 Å
Volume 182.6 Å³ per formula unit, formation energy −748 kcal/mol

---

Zn8Mn3N9
Space group P2_1/c (No. 14), 80 atoms in the conventional cell
Cell: a = 5.724 Å, b = 10.680 Å, c = 15.655 Å, β = 97.20 °
Mn ×4 at 0.4389 0.7855 0.7265; neighbours 3 N at 1.77–1.79 Å
Mn ×4 at 0.1156 0.0576 0.5614; neighbours 4 N at 1.74–1.88 Å, 1 Mn at 2.51 Å
Mn ×4 at 0.0434 0.6942 0.5115; neighbours 4 N at 1.92–2.10 Å
Zn ×4 at 0.4638 0.2041 0.1061; neighbours 3 N at 1.98–2.11 Å
Zn ×4 at 0.4504 0.8329 0.5419; neighbours 4 N at 1.98–2.22 Å
Zn ×4 at 0.2054 0.0594 0.7689; neighbours 4 N at 2.03–2.10 Å
Zn ×4 at 0.2270 0.5451 0.6402; neighbours 3 N at 1.94–1.99 Å
Zn ×4 at 0.3528 0.5520 0.8368; neighbours 4 N at 2.00–2.07 Å
Zn ×4 at 0.0172 0.7911 0.8408; neighbours 3 N at 1.94–1.99 Å
Zn ×4 at 0.9445 0.8152 0.6563; neighbours 4 N at 1.98–2.24 Å
Zn ×4 at 0.6938 0.5437 0.5385; neighbours 4 N at 1.96–2.25 Å
N ×4 at 0.3587 0.6424 0.4916; neighbours 1 Mn at 1.95 Å, 4 Zn at 2.05–2.23 Å
N ×4 at 0.4574 0.6192 0.7272; neighbours 1 Mn at 1.78 Å, 3 Zn at 1.94–2.03 Å
N ×4 at 0.8399 0.8856 0.9207; neighbours 1 Mn at 1.92 Å, 4 Zn at 1.97–2.25 Å
N ×4 at 0.4024 0.1108 0.5626; neighbours 1 Mn at 1.74 Å, 3 Zn at 2.02–2.11 Å
N ×4 at 0.1875 0.8676 0.7550; neighbours 1 Mn at 1.79 Å, 3 Zn at 1.94–2.06 Å
N ×4 at 0.9189 0.6339 0.6209; neighbours 4 Zn at 1.96–2.10 Å, 1 Mn at 2.04 Å
N ×4 at 0.0092 0.6047 0.8456; neighbours 1 Mn at 1.77 Å, 3 Zn at 1.99–2.10 Å
N ×4 at 0.0799 0.8866 0.5369; neighbours 3 Mn at 1.87–2.10 Å, 2 Zn at 2.19–2.24 Å
N ×4 at 0.6127 0.8660 0.6587; neighbours 1 Mn at 1.77 Å, 3 Zn at 1.98–2.00 Å
Volume 237.4 Å³ per formula unit, formation energy 25 kcal/mol

---

CaCdMn9O10
Space group P1 (No. 1), 21 atoms in the conventional cell
Cell: a = 5.680 Å, b = 5.830 Å, c = 8.999 Å, α = 89.85 °, β = 88.98 °, γ = 73.63 °
Ca ×1 at 0.3879 0.3298 0.3033; neighbours 6 O at 2.23–2.49 Å
Mn ×1 at 0.5287 0.2261 0.6263; neighbours 4 O at 2.09–2.24 Å
Mn ×1 at 0.9835 0.8815 0.0398; neighbours 5 O at 2.04–2.29 Å
Mn ×1 at 0.5270 0.6265 0.8317; neighbours 3 O at 1.94–2.09 Å
Mn ×1 at 0.0661 0.1169 0.6743; neighbours 4 O at 2.08–2.14 Å
Mn ×1 at 0.8724 0.3852 0.1401; neighbours 4 O at 2.00–2.13 Å
Mn ×1 at 0.4913 0.8276 0.1649; neighbours 5 O at 2.05–2.28 Å
Mn ×1 at 0.5983 0.7120 0.5099; neighbours 5 O at 1.97–2.22 Å
Mn ×1 at 0.0913 0.8438 0.3978; neighbours 4 O at 1.99–2.23 Å
Mn ×1 at 0.0439 0.6255 0.7038; neighbours 4 O at 2.05–2.22 Å
Cd ×1 at 0.3991 0.2134 0.9353; neighbours 2 O at 2.20–2.35 Å
O ×1 at 0.1940 0.1333 0.1283; neighbours 3 Mn at 2.00–2.29 Å, 1 Cd at 2.20 Å, 1 Ca at 2.41 Å
O ×1 at 0.3151 0.0474 0.4946; neighbours 4 Mn at 2.09–2.18 Å, 1 Ca at 2.49 Å
O ×1 at 0.1795 0.6759 0.2038; neighbours 3 Mn at 1.99–2.21 Å, 1 Ca at 2.23 Å
O ×1 at 0.3082 0.5446 0.5365; neighbours 4 Mn at 2.07–2.23 Å, 1 Ca at 2.42 Å
O ×1 at 0.6769 0.1237 0.1315; neighbours 3 Mn at 2.07–2.28 Å, 1 Ca at 2.31 Å, 1 Cd at 2.35 Å
O ×1 at 0.7878 0.4422 0.6756; neighbours 5 Mn at 2.05–2.24 Å
O ×1 at 0.1786 0.8478 0.8318; neighbours 4 Mn at 2.04–2.14 Å
O ×1 at 0.7386 0.6648 0.9916; neighbours 4 Mn at 1.94–2.18 Å
O ×1 at 0.6790 0.5718 0.3105; neighbours 3 Mn at 1.97–2.05 Å, 1 Ca at 2.46 Å
O ×1 at 0.8338 0.9340 0.5715; neighbours 5 Mn at 2.09–2.22 Å
Volume 285.9 Å³ per formula unit, formation energy −889 kcal/mol